Relaxed crystal structures (calculated, ±0.07 eV/atom)

RbCrUNO9
Space group P2_1/c (No. 14), 52 atoms in the conventional cell
Cell: a = 9.866 Å, b = 7.275 Å, c = 14.151 Å, β = 122.23 °
Rb ×4 at 0.3225 0.5671 0.3207; neighbours 10 O at 2.84–3.74 Å
U ×4 at 0.1752 0.1948 0.4519; neighbours 7 O at 1.78–2.51 Å
Cr ×4 at 0.1283 0.0705 0.1778; neighbours 4 O at 1.59–1.67 Å
N ×4 at 0.3619 0.6401 0.0602; neighbours 3 O at 1.21–1.28 Å
O ×4 at 0.1807 0.1924 0.2925; neighbours 1 Cr at 1.67 Å, 1 U at 2.29 Å, 1 Rb at 2.99 Å
O ×4 at 0.3606 0.3176 0.5188; neighbours 1 U at 1.79 Å, 2 Rb at 2.84–3.19 Å
O ×4 at 0.9903 0.4266 0.8809; neighbours 1 U at 1.78 Å, 1 Rb at 2.88 Å
O ×4 at 0.3140 0.9008 0.4594; neighbours 1 N at 1.28 Å, 1 U at 2.51 Å, 1 Rb at 3.15 Å
O ×4 at 0.9498 0.9721 0.1292; neighbours 1 Cr at 1.67 Å, 1 U at 2.32 Å, 1 Rb at 3.20 Å
O ×4 at 0.1203 0.2093 0.0819; neighbours 1 Cr at 1.66 Å, 1 U at 2.29 Å
O ×4 at 0.2583 0.9144 0.2082; neighbours 1 Cr at 1.59 Å, 1 Rb at 2.87 Å
O ×4 at 0.3158 0.5309 0.1078; neighbours 1 N at 1.27 Å, 1 U at 2.49 Å, 1 Rb at 2.99 Å
O ×4 at 0.4447 0.7724 0.1069; neighbours 1 N at 1.21 Å, 2 Rb at 2.90–3.74 Å
Volume 214.8 Å³ per formula unit, formation energy -1.907 eV/atom

CeRhPt
Space group Imma (No. 74), 12 atoms in the conventional cell
Cell: a = 5.351 Å, b = 5.423 Å, c = 7.631 Å
Ce ×4 at 0.0000 0.7500 0.8742; neighbours 6 Rh at 3.15 Å, 6 Pt at 3.16 Å, 4 Ce at 3.28–3.32 Å
Pt ×4 at 0.7500 0.2500 0.7500; neighbours 2 Pt at 2.68 Å, 4 Rh at 2.70 Å, 6 Ce at 3.16 Å
Rh ×4 at 0.5000 0.0000 0.0000; neighbours 4 Pt at 2.70 Å, 2 Rh at 2.71 Å, 6 Ce at 3.15 Å
Volume 55.4 Å³ per formula unit, formation energy -0.937 eV/atom

Na5BiP4O14
Space group P-1 (No. 2), 48 atoms in the conventional cell
Cell: a = 7.244 Å, b = 9.184 Å, c = 9.764 Å, α = 82.07 °, β = 78.07 °, γ = 70.51 °
Na ×2 at 0.0644 0.4821 0.1591; neighbours 6 O at 2.35–2.73 Å
Na ×2 at 0.5672 0.5237 0.6638; neighbours 7 O at 2.27–2.90 Å
Na ×2 at 0.2466 0.7346 0.8742; neighbours 7 O at 2.30–2.99 Å
Na ×2 at 0.6547 0.8500 0.7331; neighbours 5 O at 2.28–2.44 Å
Na ×2 at 0.7168 0.7338 0.4054; neighbours 7 O at 2.31–2.91 Å
Bi ×2 at 0.8734 0.1285 0.7680; neighbours 7 O at 2.16–2.91 Å
P ×2 at 0.4142 0.3397 0.9473; neighbours 4 O at 1.50–1.64 Å
P ×2 at 0.9024 0.3448 0.4557; neighbours 4 O at 1.50–1.62 Å
P ×2 at 0.8206 0.8616 0.0330; neighbours 4 O at 1.50–1.60 Å
P ×2 at 0.2840 0.8918 0.5499; neighbours 4 O at 1.50–1.61 Å
O ×2 at 0.9638 0.7601 0.1328; neighbours 1 P at 1.55 Å, 1 Bi at 2.22 Å, 3 Na at 2.40–2.91 Å
O ×2 at 0.5740 0.6709 0.8997; neighbours 1 P at 1.50 Å, 4 Na at 2.28–2.84 Å
O ×2 at 0.8969 0.6474 0.6152; neighbours 1 P at 1.50 Å, 4 Na at 2.33–2.90 Å
O ×2 at 0.8855 0.3229 0.6176; neighbours 1 P at 1.55 Å, 1 Bi at 2.16 Å, 2 Na at 2.43–2.72 Å
O ×2 at 0.6129 0.3308 0.8501; neighbours 1 P at 1.54 Å, 1 Bi at 2.26 Å, 2 Na at 2.35–2.99 Å
O ×2 at 0.8977 0.8152 0.8843; neighbours 1 P at 1.51 Å, 3 Na at 2.37–2.73 Å, 1 Bi at 2.91 Å
O ×2 at 0.7551 0.5242 0.0937; neighbours 1 P at 1.51 Å, 3 Na at 2.35–2.54 Å
O ×2 at 0.3320 0.9104 0.3901; neighbours 1 P at 1.53 Å, 2 Na at 2.38–2.74 Å, 1 Bi at 2.49 Å
O ×2 at 0.4581 0.7842 0.6125; neighbours 1 P at 1.50 Å, 4 Na at 2.27–2.76 Å
O ×2 at 0.8086 0.9556 0.3818; neighbours 1 P at 1.52 Å, 1 Na at 2.31 Å, 1 Bi at 2.40 Å
O ×2 at 0.8924 0.1852 0.4098; neighbours 2 P at 1.61 Å
O ×2 at 0.2252 0.9687 0.9524; neighbours 1 P at 1.50 Å, 1 Na at 2.33 Å, 1 Bi at 2.78 Å
O ×2 at 0.2739 0.5242 0.5817; neighbours 1 P at 1.50 Å, 3 Na at 2.33–2.47 Å
O ×2 at 0.3804 0.1819 0.9123; neighbours 2 P at 1.60–1.64 Å
Volume 298.7 Å³ per formula unit, formation energy -2.430 eV/atom

BaMg4Si3
Space group P4/mmm (No. 123), 8 atoms in the conventional cell
Cell: a = 4.585 Å, c = 8.562 Å
Ba ×1 at 0.5000 0.5000 0.0000; neighbours 8 Si at 3.46 Å, 8 Mg at 3.55 Å, 4 Ba at 4.58 Å
Mg ×4 at 0.0000 0.5000 0.6827; neighbours 4 Si at 2.74–2.78 Å, 5 Mg at 3.13–3.24 Å, 2 Ba at 3.55 Å
Si ×1 at 0.5000 0.5000 0.5000; neighbours 8 Mg at 2.78 Å
Si ×2 at 0.0000 0.0000 0.8573; neighbours 1 Si at 2.44 Å, 4 Mg at 2.74 Å, 4 Ba at 3.46 Å
Volume 180.0 Å³ per formula unit, formation energy -0.345 eV/atom

MgFe8O8F8
Space group Pm (No. 6), 25 atoms in the conventional cell
Cell: a = 9.457 Å, b = 3.050 Å, c = 9.571 Å, β = 93.90 °
Mg ×1 at 0.7574 0.5000 0.0207; neighbours 4 O at 1.94–2.09 Å, 2 F at 2.01 Å
Fe ×1 at 0.0517 0.5000 0.9403; neighbours 3 O at 1.83–1.86 Å, 1 F at 1.99 Å
Fe ×1 at 0.4780 0.5000 0.0146; neighbours 6 O at 1.91–2.26 Å
Fe ×1 at 0.7506 0.0000 0.7646; neighbours 3 O at 2.05 Å, 3 F at 2.07–2.17 Å
Fe ×1 at 0.2867 0.0000 0.7576; neighbours 3 O at 1.87–1.91 Å, 3 F at 1.98–2.15 Å
Fe ×1 at 0.4947 0.5000 0.4836; neighbours 3 O at 1.90 Å, 3 F at 2.07–2.09 Å
Fe ×1 at 0.0070 0.5000 0.4998; neighbours 6 F at 1.99–2.11 Å
Fe ×1 at 0.7090 0.0000 0.2772; neighbours 3 O at 1.83–1.92 Å, 3 F at 2.08–2.17 Å
Fe ×1 at 0.2652 0.0000 0.2462; neighbours 3 O at 1.90 Å, 3 F at 2.14–2.19 Å
O ×1 at 0.6289 0.0000 0.9338; neighbours 3 Fe at 2.05–2.26 Å, 2 Mg at 2.09 Å
O ×1 at 0.1321 0.0000 0.8757; neighbours 3 Fe at 1.83–1.91 Å
O ×1 at 0.8676 0.5000 0.8573; neighbours 3 Fe at 1.86–2.05 Å, 1 Mg at 1.94 Å
O ×1 at 0.3765 0.5000 0.8348; neighbours 3 Fe at 1.87–1.91 Å
O ×1 at 0.5928 0.0000 0.4231; neighbours 3 Fe at 1.83–1.90 Å
O ×1 at 0.3408 0.5000 0.3441; neighbours 3 Fe at 1.90 Å
O ×1 at 0.6325 0.5000 0.1769; neighbours 3 Fe at 1.92–2.06 Å, 1 Mg at 1.97 Å
O ×1 at 0.3827 0.0000 0.0928; neighbours 3 Fe at 1.90–1.95 Å
F ×1 at 0.6406 0.5000 0.6583; neighbours 3 Fe at 2.07–2.09 Å
F ×1 at 0.1726 0.5000 0.6395; neighbours 3 Fe at 1.99–2.15 Å
F ×1 at 0.9019 0.0000 0.6038; neighbours 3 Fe at 2.11–2.17 Å
F ×1 at 0.3992 0.0000 0.5900; neighbours 3 Fe at 1.98–2.07 Å
F ×1 at 0.0965 0.0000 0.3841; neighbours 3 Fe at 2.10–2.14 Å
F ×1 at 0.8385 0.5000 0.3608; neighbours 3 Fe at 2.01–2.08 Å
F ×1 at 0.1333 0.5000 0.1373; neighbours 3 Fe at 1.99–2.19 Å
F ×1 at 0.8621 0.0000 0.1177; neighbours 2 Mg at 2.01 Å, 1 Fe at 2.17 Å
Volume 275.4 Å³ per formula unit, formation energy -2.131 eV/atom

RbMgAlF6
Space group Imma (No. 74), 36 atoms in the conventional cell
Cell: a = 6.960 Å, b = 7.068 Å, c = 9.899 Å
Rb ×4 at 0.5000 0.7500 0.8724; neighbours 18 F at 2.89–3.62 Å
Mg ×4 at 0.0000 0.5000 0.0000; neighbours 6 F at 1.94–1.98 Å
Al ×4 at 0.7500 0.7500 0.2500; neighbours 6 F at 1.78–1.81 Å
F ×4 at 0.5000 0.2500 0.8016; neighbours 2 Al at 1.81 Å, 3 Rb at 3.23–3.60 Å
F ×4 at 0.0000 0.7500 0.9191; neighbours 2 Mg at 1.94 Å, 3 Rb at 2.89–3.51 Å
F ×16 at 0.7064 0.4294 0.6276; neighbours 1 Al at 1.78 Å, 1 Mg at 1.98 Å, 3 Rb at 3.05–3.62 Å
Volume 121.7 Å³ per formula unit, formation energy -3.782 eV/atom

Na14Ca4La4Si5S7O48
Space group P1 (No. 1), 246 atoms in the conventional cell
Cell: a = 9.258 Å, b = 15.982 Å, c = 22.357 Å, α = 89.48 °, β = 89.67 °, γ = 88.74 °
Na: neighbours 5 to 8 O at 2.12–3.04 Å
Ca: neighbours 6 to 8 O at 2.18–2.83 Å
La: neighbours 7 to 9 O at 2.22–3.35 Å
Si: neighbours 4 O at 1.60–1.68 Å
S: neighbours 4 O at 1.45–1.50 Å
O: neighbours 0 to 1 Si at 1.60–1.68 Å, 0 to 2 Ca at 2.18–2.83 Å, 0 to 4 Na at 2.12–3.04 Å, 0 to 1 S at 1.45–1.50 Å, 0 to 2 La at 2.22–3.35 Å
Volume 1102.3 Å³ per formula unit, formation energy -2.596 eV/atom

URh2Ge2
Space group I4/mmm (No. 139), 10 atoms in the conventional cell
Cell: a = 4.076 Å, c = 10.322 Å
U ×2 at 0.5000 0.5000 0.5000; neighbours 10 Ge at 3.14–3.92 Å, 8 Rh at 3.29 Å, 4 U at 4.08 Å
Ge ×4 at 0.0000 0.0000 0.3802; neighbours 4 Rh at 2.44 Å, 1 Ge at 2.47 Å, 5 U at 3.14–3.92 Å
Rh ×4 at 0.0000 0.5000 0.2500; neighbours 4 Ge at 2.44 Å, 4 Rh at 2.88 Å, 4 U at 3.29 Å
Volume 85.7 Å³ per formula unit, formation energy -0.740 eV/atom
Same arrangement of atoms: SmPd2Ga2, TbFe2Si2, EuNi2Sb2, HoCo2Ge2

---

Relaxed crystal structures (±0.05 eV per atom)

Li7Co3Mn2O12
Space group Cm (No. 8), 48 atoms in the conventional cell
Cell: a = 12.261 Å, b = 2.828 Å, c = 11.615 Å, β = 104.42 °
Li ×2 at 0.5036 0.5000 0.2490
Li ×2 at 0.8339 0.5000 0.6046
Li ×2 at 0.6667 0.0000 0.4312
Li ×2 at 0.9906 0.0000 0.7487
Li ×2 at 0.6749 0.0000 0.8982
Li ×2 at 0.8279 0.5000 0.0685
Li ×2 at 0.8302 0.5000 0.8231
Mn ×2 at 0.9956 0.0000 0.9969
Mn ×2 at 0.8334 0.5000 0.3343
Co ×2 at 0.6679 0.0000 0.6684
Co ×2 at 0.9991 0.0000 0.5008
Co ×2 at 0.6681 0.0000 0.1678
O ×2 at 0.5091 0.0000 0.1189
O ×2 at 0.8348 0.0000 0.4445
O ×2 at 0.6738 0.5000 0.2839
O ×2 at 0.5028 0.0000 0.6091
O ×2 at 0.6612 0.5000 0.7753
O ×2 at 0.8468 0.0000 0.9661
O ×2 at 0.9924 0.5000 0.3820
O ×2 at 0.8247 0.0000 0.7054
O ×2 at 0.6569 0.5000 0.5489
O ×2 at 0.5059 0.0000 0.8940
O ×2 at 0.6641 0.5000 0.0586
O ×2 at 0.8309 0.0000 0.2217
Volume 195.0 Å³ per formula unit, formation energy −45.94 eV per formula unit

Ba2Cu2US5
Space group C2/m (No. 12), 20 atoms in the conventional cell
Cell: a = 13.554 Å, b = 4.068 Å, c = 9.286 Å, β = 116.22 °
Ba ×4 at 0.1758 0.0000 0.1990
U ×2 at 0.0000 0.0000 0.5000
Cu ×4 at 0.0545 0.5000 0.7976
S ×4 at 0.8864 0.5000 0.5616
S ×4 at 0.1474 0.0000 0.8086
S ×2 at 0.0000 0.5000 0.0000
Volume 229.6 Å³ per formula unit, formation energy −17.38 eV per formula unit

LiFeSiO4
Space group P4_322 (No. 95), 28 atoms in the conventional cell
Cell: a = 5.642 Å, c = 7.932 Å
Li ×4 at 0.0000 0.2161 0.0000
Fe ×4 at 0.5000 0.7756 0.5000
Si ×4 at 0.2567 0.2567 0.6250
O ×8 at 0.9823 0.2579 0.2591
O ×8 at 0.2593 0.4960 0.5013
Volume 63.1 Å³ per formula unit, formation energy −17.29 eV per formula unit

HfCo3B2
Space group P6/mmm (No. 191), 6 atoms in the conventional cell
Cell: a = 4.812 Å, c = 3.057 Å
Hf ×1 at 0.0000 0.0000 0.0000
Co ×3 at 0.5000 0.5000 0.5000
B ×2 at 0.6667 0.3333 0.0000
Volume 61.3 Å³ per formula unit, formation energy −3.30 eV per formula unit

LiMnF4
Space group Pbcn (No. 60), 24 atoms in the conventional cell
Cell: a = 4.542 Å, b = 5.662 Å, c = 9.853 Å
Li ×4 at 0.0000 0.3254 0.2500
Mn ×4 at 0.0000 0.0000 0.0000
F ×8 at 0.2425 0.7152 0.5839
F ×8 at 0.2163 0.0276 0.3456
Volume 63.3 Å³ per formula unit, formation energy −17.48 eV per formula unit

NiFeP2O8
Space group R3 (No. 146), 108 atoms in the conventional cell
Cell: a = 8.401 Å, c = 20.145 Å
Fe ×3 at 0.0000 0.0000 0.3564
Fe ×3 at 0.0000 0.0000 0.1411
Fe ×3 at 0.0000 0.0000 0.6434
Ni ×3 at 0.0000 0.0000 0.0006
Ni ×3 at 0.0000 0.0000 0.8599
Ni ×3 at 0.0000 0.0000 0.5003
P ×9 at 0.6250 0.6708 0.4185
P ×9 at 0.6633 0.0340 0.5805
O ×9 at 0.8248 0.7948 0.6905
O ×9 at 0.6287 0.4905 0.4073
O ×9 at 0.5343 0.6822 0.4831
O ×9 at 0.8245 0.8284 0.4275
O ×9 at 0.6626 0.1322 0.5185
O ×9 at 0.4811 0.8438 0.5893
O ×9 at 0.8234 0.9966 0.5743
O ×9 at 0.8028 0.0055 0.3101
Volume 136.8 Å³ per formula unit, formation energy −23.66 eV per formula unit

Ca2Cr3O8
Space group P-1 (No. 2), 13 atoms in the conventional cell
Cell: a = 4.965 Å, b = 5.888 Å, c = 6.237 Å, α = 118.11 °, β = 107.45 °, γ = 90.53 °
Ca ×2 at 0.3304 0.2695 0.5464
Cr ×1 at 0.5000 0.0000 0.0000
Cr ×2 at 0.0112 0.2578 0.9940
O ×2 at 0.9614 0.6158 0.2081
O ×2 at 0.9077 0.1002 0.1983
O ×2 at 0.6111 0.6767 0.7952
O ×2 at 0.6050 0.1229 0.8061
Volume 151.0 Å³ per formula unit, formation energy −32.57 eV per formula unit

Li5MnV3O8
Space group P1 (No. 1), 68 atoms in the conventional cell
Cell: a = 8.400 Å, b = 8.414 Å, c = 8.415 Å, α = 89.98 °, β = 90.00 °, γ = 89.98 °
Li: neighbours 4 to 6 O at 1.87–2.47 Å
Mn: neighbours 6 O at 2.15–2.18 Å
V: neighbours 6 O at 1.99–2.08 Å
O: neighbours 3 to 4 Li at 1.87–2.47 Å, 2 to 3 V at 1.99–2.08 Å, 0 to 1 Mn at 2.15–2.18 Å
Volume 148.7 Å³ per formula unit, formation energy −39.93 eV per formula unit